Ho2Te3 polymorphs (calculated, ±7 meV/atom)

a) Fddd, 169.3 Å³ per formula unit, energy above the lowest 0 meV/atom; a = 8.631 Å, b = 12.154 Å, c = 25.818 Å; origin choice 2
   Ho (0.125, 0.125, 0.708): 6 Te at 3.04 Å, 8 Ho at 4.29–4.33 Å
   Ho (0.625, 0.625, 0.374): 6 Te at 3.03–3.05 Å, 7 Ho at 4.29–4.33 Å
   Te (0.374, 0.625, 0.625): 4 Ho at 3.04 Å
   Te (0.373, 0.626, 0.292): 4 Ho at 3.03–3.05 Å

b) R3m, 170.2 Å³ per formula unit, energy above the lowest 78 meV/atom; a = 4.331 Å, c = 31.422 Å
   Ho (0.667, 0.333, 0.634): 6 Te at 2.94–3.22 Å, 7 Ho at 4.04–4.33 Å
   Ho (0.000, 0.000, 0.430): 6 Te at 2.94–3.21 Å, 7 Ho at 4.04–4.33 Å
   Te (0.667, 0.333, 0.479): 3 Ho at 2.94 Å
   Te (0.333, 0.667, 0.585): 3 Ho at 2.94 Å
   Te (0.333, 0.667, 0.365): 6 Ho at 3.21 Å

* * *

Mixtures of solids and their lowest-energy products at 0 K

Ho2Te3 + CdTe: no products of lower energy found
B2O3 + 2 V → VB + VBO3   -1.63 ± 0.14 eV
2 PuS2 + Ir2S3 → 2 IrS2 + Pu2S3   -0.55 ± 0.3 eV
TaF5 + YbF3: no products of lower energy found

* * *

Ho2TeO2 polymorphs (±0.8 kcal/mol)

a) I4/mmm, 92.3 Å³ per formula unit, relative energy 0.0 kcal/mol; a = 3.881 Å, c = 12.255 Å
   Ho (0.500, 0.500, 0.839): 4 O at 2.23 Å, 4 Te at 3.38 Å
   Te (0.000, 0.000, 0.000): 8 Ho at 3.38 Å
   O (0.500, 0.000, 0.750): 4 Ho at 2.23 Å
b) P6_3/mmc, 92.2 Å³ per formula unit, relative energy 8.5 kcal/mol; a = 3.866 Å, c = 14.249 Å
   Ho (0.667, 0.333, 0.402): 4 O at 2.25–2.30 Å, 3 Te at 3.11 Å
   Te (0.000, 0.000, 0.750): 6 Ho at 3.11 Å
   O (0.667, 0.333, 0.560): 4 Ho at 2.25–2.30 Å
c) P-3m1, 92.3 Å³ per formula unit, relative energy 9.6 kcal/mol; a = 3.866 Å, c = 7.127 Å
   Ho (0.333, 0.667, 0.304): 4 O at 2.25–2.30 Å, 3 Te at 3.11 Å
   Te (0.000, 0.000, 0.000): 6 Ho at 3.11 Å
   O (0.333, 0.667, 0.620): 4 Ho at 2.25–2.30 Å

* * *

Ho2Ti2O7 polymorphs (±7 kJ/mol)

1) P2_1, 126.5 Å³ per formula unit, relative energy 0.0 kJ/mol; a = 7.454 Å, b = 5.284 Å, c = 12.983 Å, β = 98.4 °
   Ho: 7 to 10 O at 2.21–3.21 Å
   Ti: 6 O at 1.76–2.31 Å
   O: 1 to 2 Ti at 1.76–2.31 Å, 2 to 3 Ho at 2.21–3.21 Å

2) Fd-3m, 126.6 Å³ per formula unit, relative energy 12.3 kJ/mol; a = 10.043 Å
   Ho: 8 O at 2.17–2.46 Å
   Ti: 6 O at 1.95 Å
   O: 0 to 2 Ti at 1.95 Å, 2 to 4 Ho at 2.17–2.46 Å

* * *

Ho2TiO5 polymorphs (±7 meV/atom)

A) Cmcm, 114.6 Å³ per formula unit, energy above the lowest 112 meV/atom
   Ho: 6 O at 2.16–2.37 Å
   Ti: 6 O at 1.85–2.10 Å
   O: 1 to 2 Ti at 1.85–2.10 Å, 2 to 3 Ho at 2.16–2.37 Å
B) Pnma, 101.3 Å³ per formula unit, energy above the lowest 29 meV/atom
   Ho: 6 to 8 O at 2.19–3.13 Å
   Ti: 6 O at 1.82–2.45 Å
   O: 1 to 4 Ho at 2.19–3.13 Å, 0 to 3 Ti at 1.82–2.45 Å
C) Cm, 100.7 Å³ per formula unit, energy above the lowest 117 meV/atom
   Ho: 6 to 8 O at 2.10–3.15 Å
   Ti: 6 O at 1.83–2.25 Å
   O: 0 to 2 Ti at 1.83–2.25 Å, 1 to 4 Ho at 2.10–3.15 Å
D) C2/c, 102.7 Å³ per formula unit, energy above the lowest 98 meV/atom
   Ho: 7 O at 2.16–3.12 Å
   Ti: 6 O at 1.92–2.03 Å
   O: 1 to 2 Ti at 1.92–2.03 Å, 2 to 3 Ho at 2.16–3.12 Å
E) Pnma, 105.5 Å³ per formula unit, energy above the lowest 0 meV/atom
   Ho: 7 O at 2.26–2.36 Å
   Ti: 5 O at 1.77–1.94 Å
   O: 2 to 4 Ho at 2.26–2.36 Å, 0 to 2 Ti at 1.77–1.94 Å

* * *

MgHo4Ti2O10 polymorphs (±3 kcal/mol)

1) P-1, 208.4 Å³ per formula unit, relative energy 10.7 kcal/mol; a = 5.335 Å, b = 6.214 Å, c = 7.197 Å, α = 69.1 °, β = 77.3 °, γ = 70.2 °
   Ho: 7 to 8 O at 2.19–3.12 Å
   Mg: 6 O at 1.94–2.38 Å
   Ti: 6 O at 1.92–2.27 Å
   O: 1 to 2 Ti at 1.92–2.27 Å, 2 to 4 Ho at 2.19–3.12 Å, 0 to 1 Mg at 1.94–2.38 Å
2) P-1, 244.1 Å³ per formula unit, relative energy 25.9 kcal/mol; a = 4.000 Å, b = 5.799 Å, c = 11.374 Å, α = 101.7 °, β = 93.0 °, γ = 107.8 °
   Ho: 6 O at 2.16–3.12 Å
   Mg: 4 O at 1.98–2.17 Å
   Ti: 5 O at 1.84–2.38 Å
   O: 0 to 2 Ti at 1.84–2.38 Å, 1 to 3 Ho at 2.16–3.12 Å, 0 to 1 Mg at 1.98–2.17 Å
3) P1, 224.2 Å³ per formula unit, relative energy 0.0 kcal/mol; a = 5.448 Å, b = 6.268 Å, c = 7.890 Å, α = 109.4 °, β = 91.7 °, γ = 115.7 °
   Ho: 6 O at 2.16–2.57 Å
   Mg: 5 O at 1.96–2.19 Å
   Ti: 6 O at 1.94–2.82 Å
   O: 0 to 1 Mg at 1.96–2.19 Å, 2 to 3 Ho at 2.16–2.57 Å, 1 to 2 Ti at 1.94–2.82 Å
4) Pm, 236.2 Å³ per formula unit, relative energy 21.4 kcal/mol; a = 4.126 Å, b = 10.424 Å, c = 5.811 Å, β = 109.1 °
   Ho: 6 O at 2.19–2.48 Å
   Mg: 3 O at 2.02–2.06 Å
   Ti: 6 O at 1.88–2.38 Å
   O: 0 to 1 Mg at 2.02–2.06 Å, 1 to 2 Ti at 1.88–2.38 Å, 2 to 3 Ho at 2.19–2.48 Å

* * *

Relaxed crystal structures (±0.05 eV/atom)

### MgHoTi2O6
Space group Pc (No. 7), 20 atoms in the conventional cell
Cell: a = 5.199 Å, b = 5.408 Å, c = 9.141 Å, β = 124.23 °
Ho ×2 at 0.9876 0.6807 0.0002
Mg ×2 at 0.5128 0.1976 0.9997
Ti ×2 at 0.2471 0.2445 0.2495
Ti ×2 at 0.7489 0.2389 0.7502
O ×2 at 0.4000 0.1904 0.5062
O ×2 at 0.9942 0.9495 0.1885
O ×2 at 0.6256 0.9510 0.8139
O ×2 at 0.8627 0.4459 0.1868
O ×2 at 0.4963 0.4381 0.8114
O ×2 at 0.1250 0.7123 0.4936
Volume 106.2 Å³ per formula unit, formation energy -3.363 eV/atom

### Ti3O5
Space group P1 (No. 1), 104 atoms in the conventional cell
Cell: a = 10.286 Å, b = 10.497 Å, c = 10.754 Å, α = 92.97 °, β = 90.77 °, γ = 91.94 °
Ti: neighbours 5 to 7 O at 1.73–2.77 Å, 0 to 3 Ti at 2.51–2.89 Å
O: neighbours 3 to 5 Ti at 1.73–2.77 Å
Volume 89.1 Å³ per formula unit, formation energy -3.012 eV/atom

### KLaSmSbO6
Space group F-43m (No. 216), 40 atoms in the conventional cell
Cell: a = 8.348 Å
K ×4 at 0.5000 0.5000 0.5000
La ×4 at 0.0000 0.0000 0.0000
Sm ×4 at 0.7500 0.2500 0.2500
Sb ×4 at 0.7500 0.7500 0.2500
O ×24 at 0.4841 0.2500 0.2500
Volume 145.4 Å³ per formula unit, formation energy -2.713 eV/atom

### Na2SiCSbO7
Space group P2_1/m (No. 11), 24 atoms in the conventional cell
Cell: a = 5.101 Å, b = 6.677 Å, c = 9.259 Å, β = 92.01 °
Na ×4 at 0.2685 0.4879 0.7777
Si ×2 at 0.7924 0.2500 0.5834
Sb ×2 at 0.7192 0.7500 0.6374
C ×2 at 0.7867 0.7500 0.9234
O ×2 at 0.2077 0.2500 0.9429
O ×2 at 0.5636 0.7500 0.8463
O ×2 at 0.9928 0.7500 0.8452
O ×4 at 0.6912 0.0539 0.6688
O ×2 at 0.3354 0.7500 0.5827
O ×2 at 0.1128 0.2500 0.5777
Volume 157.6 Å³ per formula unit, formation energy -2.026 eV/atom

### CuGaI4
Space group I-4 (No. 82), 12 atoms in the conventional cell
Cell: a = 6.043 Å, c = 11.452 Å
Ga ×2 at 0.0000 0.0000 0.5000
Cu ×2 at 0.0000 0.5000 0.2500
I ×8 at 0.2403 0.2543 0.6262
Volume 209.1 Å³ per formula unit, formation energy -0.539 eV/atom

### LiSr2Ti6N2O11
Space group Cm (No. 8), 44 atoms in the conventional cell
Cell: a = 14.831 Å, b = 3.861 Å, c = 9.651 Å, β = 103.62 °
Sr ×2 at 0.4473 0.0000 0.2837
Sr ×2 at 0.0760 0.5000 0.7229
Li ×2 at 0.0116 0.5000 0.0047
Ti ×2 at 0.3758 0.5000 0.9484
Ti ×2 at 0.3489 0.5000 0.5900
Ti ×2 at 0.2642 0.5000 0.2582
Ti ×2 at 0.2602 0.0000 0.7694
Ti ×2 at 0.1710 0.0000 0.4351
Ti ×2 at 0.1410 0.0000 0.0581
N ×2 at 0.2845 0.5000 0.7597
N ×2 at 0.1761 0.0000 0.8946
O ×2 at 0.4625 0.5000 0.6883
O ×2 at 0.3760 0.5000 0.3971
O ×2 at 0.3458 0.5000 0.1213
O ×2 at 0.3819 0.0000 0.9245
O ×2 at 0.3165 0.0000 0.5773
O ×2 at 0.2433 0.0000 0.2484
O ×2 at 0.2035 0.5000 0.4271
O ×2 at 0.1422 0.5000 0.1065
O ×2 at 0.1428 0.0000 0.6089
O ×2 at 0.0610 0.0000 0.3201
O ×2 at 0.0102 0.0000 0.0010
Volume 268.5 Å³ per formula unit, formation energy -2.893 eV/atom

### K15W7N19
Space group P-1 (No. 2), 82 atoms in the conventional cell
Cell: a = 6.694 Å, b = 12.421 Å, c = 19.510 Å, α = 90.64 °, β = 94.29 °, γ = 99.95 °
K ×2 at 0.5157 0.6264 0.4421
K ×2 at 0.6107 0.1355 0.6479
K ×2 at 0.7267 0.0212 0.1965
K ×2 at 0.9349 0.0365 0.3911
K ×2 at 0.7952 0.7746 0.2813
K ×2 at 0.8515 0.1714 0.8359
K ×2 at 0.8731 0.9072 0.8987
K ×2 at 0.7184 0.0782 0.0077
K ×2 at 0.6031 0.8964 0.5317
K ×2 at 0.6278 0.4749 0.2919
K ×2 at 0.9569 0.3395 0.0111
K ×2 at 0.8910 0.6650 0.7941
K ×2 at 0.7511 0.2576 0.3797
K ×2 at 0.5977 0.3786 0.8400
K ×1 at 0.0000 0.5000 0.5000
K ×1 at 0.5000 0.5000 0.0000
W ×2 at 0.5836 0.2691 0.1273
W ×2 at 0.8512 0.4064 0.6873
W ×2 at 0.7448 0.6598 0.6087
W ×2 at 0.9898 0.7758 0.4518
W ×2 at 0.8698 0.5492 0.1408
W ×2 at 0.6632 0.8862 0.7253
W ×2 at 0.6837 0.7914 0.0532
N ×2 at 0.8055 0.2095 0.1229
N ×2 at 0.9336 0.3219 0.6182
N ×2 at 0.5515 0.0677 0.3182
N ×2 at 0.5774 0.8041 0.8065
N ×2 at 0.6585 0.4245 0.1479
N ×2 at 0.5138 0.3969 0.4187
N ×2 at 0.8002 0.1151 0.5227
N ×2 at 0.8917 0.6953 0.5312
N ×2 at 0.9121 0.8914 0.0501
N ×2 at 0.7784 0.8306 0.4134
N ×2 at 0.7642 0.7866 0.6624
N ×2 at 0.9306 0.4857 0.9052
N ×2 at 0.5652 0.7567 0.9596
N ×2 at 0.7582 0.6589 0.0941
N ×2 at 0.8636 0.0022 0.7474
N ×2 at 0.9761 0.6026 0.2302
N ×2 at 0.8698 0.5541 0.6608
N ×2 at 0.5962 0.3517 0.7042
N ×2 at 0.5048 0.8445 0.1040
Volume 796.4 Å³ per formula unit, formation energy -0.438 eV/atom

### Li2ScTl
Space group Fm-3m (No. 225), 16 atoms in the conventional cell
Cell: a = 6.523 Å
Li ×8 at 0.2500 0.2500 0.2500
Sc ×4 at 0.0000 0.0000 0.5000
Tl ×4 at 0.5000 0.0000 0.5000
Volume 69.4 Å³ per formula unit, formation energy -0.266 eV/atom

* * *

Ho2V2O7 polymorphs (±1.7 kcal/mol)

a) Fd-3m, 123.3 Å³ per formula unit, energy above the lowest 0.0 kcal/mol; a = 9.954 Å; origin choice 2
   Ho (0.500, 0.000, 0.500): 8 O at 2.16–2.43 Å
   V (0.750, 0.500, 0.750): 6 O at 1.94 Å
   O (0.125, 0.125, 0.125): 4 Ho at 2.16 Å
   O (0.669, 0.875, 0.375): 2 V at 1.94 Å, 2 Ho at 2.43 Å

b) Cm, 156.6 Å³ per formula unit, energy above the lowest 17.7 kcal/mol; a = 6.597 Å, b = 9.404 Å, c = 5.136 Å, β = 100.7 °
   Ho (0.500, 0.188, 0.499): 6 O at 2.19–2.27 Å
   V (0.243, 0.000, 0.899): 5 O at 1.77–2.41 Å
   V (0.753, 0.000, 0.098): 5 O at 1.79–2.38 Å
   O (0.229, 0.162, 0.712): 1 V at 1.80 Å, 2 Ho at 2.20–2.27 Å
   O (0.423, 0.000, 0.220): 2 V at 1.84–2.38 Å, 2 Ho at 2.27 Å
   O (0.579, 0.000, 0.776): 2 V at 1.83–2.41 Å, 2 Ho at 2.27 Å
   O (1.000, 0.000, 0.000): 2 V at 1.77–1.79 Å
   O (0.772, 0.161, 0.293): 1 V at 1.81 Å, 2 Ho at 2.19–2.26 Å

* * *

MgHo2V2O7 polymorphs (±1.9 kcal/mol)

1) Cm, 169.9 Å³ per formula unit, relative energy 0.0 kcal/mol
   Ho: 6 O at 2.21–2.29 Å
   Mg: 5 O at 1.99–2.18 Å
   V: 5 O at 1.82–2.24 Å
   O: 1 to 2 V at 1.82–2.24 Å, 0 to 1 Mg at 1.99–2.18 Å, 0 to 2 Ho at 2.21–2.29 Å
2) C2, 162.9 Å³ per formula unit, relative energy 3.9 kcal/mol
   Ho: 6 O at 2.21–2.42 Å
   Mg: 5 O at 1.94–2.21 Å
   V: 5 O at 1.89–2.13 Å
   O: 1 to 2 V at 1.89–2.13 Å, 0 to 1 Mg at 1.94–2.21 Å, 0 to 2 Ho at 2.21–2.42 Å

* * *

Ho2W3O12 polymorphs (±11 kJ/mol)

1) Pbcn, 352.7 Å³ per formula unit, energy above the lowest 74.5 kJ/mol
   Ho: 6 O at 2.22–2.26 Å
   W: 4 O at 1.77 Å
   O: 1 W at 1.77 Å, 1 Ho at 2.22–2.26 Å
2) C2/c, 225.0 Å³ per formula unit, energy above the lowest 0.0 kJ/mol
   Ho: 8 O at 2.29–2.41 Å
   W: 5 to 6 O at 1.74–2.84 Å
   O: 1 to 2 W at 1.74–2.84 Å, 1 to 2 Ho at 2.29–2.41 Å